Relaxed crystal structures (computed, ±5 kJ/mol per atom)

MgErTl2
Space group Fm-3m (No. 225), 16 atoms in the conventional cell
Cell: a = 7.308 Å
Er ×4 at 0.0000 0.0000 0.5000
Mg ×4 at 0.5000 0.0000 0.5000
Tl ×8 at 0.2500 0.7500 0.7500
Volume 97.6 Å³ per formula unit, formation energy -121 kJ/mol

Mg2ErTm
Space group Fm-3m (No. 225), 16 atoms in the conventional cell
Cell: a = 7.474 Å
Er ×4 at 0.0000 0.0000 0.0000
Tm ×4 at 0.5000 0.0000 0.0000
Mg ×8 at 0.7500 0.7500 0.7500
Volume 104.4 Å³ per formula unit, formation energy -34 kJ/mol

Mg2YEr
Space group Fm-3m (No. 225), 16 atoms in the conventional cell
Cell: a = 7.529 Å
Y ×4 at 0.5000 0.5000 0.5000
Er ×4 at 0.0000 0.5000 0.5000
Mg ×8 at 0.7500 0.7500 0.7500
Volume 106.7 Å³ per formula unit, formation energy -40 kJ/mol

MgErZn2
Space group Fm-3m (No. 225), 16 atoms in the conventional cell
Cell: a = 6.741 Å
Er ×4 at 0.5000 0.0000 0.5000
Mg ×4 at 0.0000 0.0000 0.5000
Zn ×8 at 0.7500 0.2500 0.2500
Volume 76.6 Å³ per formula unit, formation energy -125 kJ/mol